# Crystal structures (calculated, ±0.03 eV per atom)

LiFe2P2O8
Space group Pmn2_1 (No. 31), 26 atoms in the conventional cell
Cell: a = 5.343 Å, b = 6.204 Å, c = 8.004 Å
Li ×2 at 0.5000 0.0067 0.4210
Fe ×2 at 0.5000 0.7397 0.7511
Fe ×2 at 0.5000 0.2624 0.7544
P ×2 at 0.5000 0.5098 0.3985
P ×2 at 0.5000 0.9877 0.0961
O ×2 at 0.5000 0.7134 0.5038
O ×2 at 0.0000 0.6951 0.0051
O ×4 at 0.7355 0.5107 0.2854
O ×2 at 0.5000 0.1896 0.9899
O ×2 at 0.0000 0.2127 0.4920
O ×4 at 0.7327 0.9894 0.2158
Volume 132.7 Å³ per formula unit, formation energy −29.89 eV per formula unit

---

Li3FeP2O8
Space group Pc (No. 7), 56 atoms in the conventional cell
Cell: a = 8.083 Å, b = 10.117 Å, c = 8.160 Å, β = 105.85 °
Li ×2 at 0.3908 0.4168 0.8982
Li ×2 at 0.3551 0.9038 0.8413
Li ×2 at 0.8253 0.1059 0.8386
Li ×2 at 0.4523 0.6650 0.7137
Li ×2 at 0.6467 0.4048 0.6604
Li ×2 at 0.5920 0.9167 0.5827
Fe ×2 at 0.9170 0.5797 0.9158
Fe ×2 at 0.0995 0.0916 0.5939
P ×2 at 0.2264 0.1572 0.9595
P ×2 at 0.7178 0.8372 0.9633
P ×2 at 0.3009 0.3377 0.5376
P ×2 at 0.7659 0.6603 0.5469
O ×2 at 0.2530 0.8129 0.0039
O ×2 at 0.3670 0.0792 0.9138
O ×2 at 0.0615 0.1452 0.8023
O ×2 at 0.7452 0.1954 0.0050
O ×2 at 0.3543 0.6077 0.8881
O ×2 at 0.8800 0.9072 0.9316
O ×2 at 0.8074 0.4143 0.8940
O ×2 at 0.5698 0.8432 0.8014
O ×2 at 0.4393 0.3549 0.7020
O ×2 at 0.1757 0.9157 0.6095
O ×2 at 0.1337 0.4024 0.5595
O ×2 at 0.6757 0.0985 0.6132
O ×2 at 0.2707 0.7026 0.5092
O ×2 at 0.9239 0.6338 0.7023
O ×2 at 0.6118 0.5938 0.5868
O ×2 at 0.7683 0.3109 0.5050
Volume 160.5 Å³ per formula unit, formation energy −34.41 eV per formula unit

---

LiFeP4O12
Space group Pbcn (No. 60), 72 atoms in the conventional cell
Cell: a = 12.567 Å, b = 8.225 Å, c = 9.168 Å
Li ×4 at 0.0000 0.5034 0.2500
Fe ×4 at 0.5000 0.3703 0.2500
P ×8 at 0.8478 0.9672 0.9916
P ×8 at 0.8631 0.6757 0.4960
O ×8 at 0.3712 0.3708 0.3750
O ×8 at 0.9300 0.9656 0.8742
O ×8 at 0.9389 0.3099 0.8698
O ×8 at 0.1032 0.5895 0.8727
O ×8 at 0.1794 0.8523 0.9629
O ×8 at 0.2403 0.5958 0.0761
Volume 236.9 Å³ per formula unit, formation energy −43.08 eV per formula unit

---

LiFeP2O7
Space group P2_1 (No. 4), 22 atoms in the conventional cell
Cell: a = 5.089 Å, b = 8.546 Å, c = 6.851 Å, β = 111.34 °
Li ×2 at 0.9298 0.4693 0.6714
Fe ×2 at 0.0483 0.8453 0.8471
P ×2 at 0.3273 0.1932 0.9342
P ×2 at 0.6589 0.7867 0.4834
O ×2 at 0.6403 0.3288 0.5821
O ×2 at 0.7823 0.6792 0.6750
O ×2 at 0.2165 0.0363 0.9694
O ×2 at 0.1528 0.3325 0.9580
O ×2 at 0.3626 0.7103 0.9334
O ×2 at 0.1252 0.4229 0.4527
O ×2 at 0.2884 0.1881 0.6961
Volume 138.8 Å³ per formula unit, formation energy −25.57 eV per formula unit

---

Li3Fe3P4O16
Space group P2_1 (No. 4), 52 atoms in the conventional cell
Cell: a = 6.021 Å, b = 11.034 Å, c = 8.624 Å, β = 100.84 °
Li ×2 at 0.3307 0.3945 0.5738
Li ×2 at 0.1438 0.6130 0.4376
Li ×2 at 0.6015 0.1905 0.1561
Fe ×2 at 0.1130 0.9092 0.2525
Fe ×2 at 0.5724 0.5840 0.2270
Fe ×2 at 0.1173 0.3010 0.1510
P ×2 at 0.1415 0.8678 0.6014
P ×2 at 0.4265 0.4102 0.9111
P ×2 at 0.9611 0.0877 0.8938
P ×2 at 0.3722 0.1353 0.4184
O ×2 at 0.5205 0.0352 0.0124
O ×2 at 0.1618 0.0551 0.3581
O ×2 at 0.5867 0.0670 0.4158
O ×2 at 0.6436 0.6900 0.4206
O ×2 at 0.0737 0.4401 0.4137
O ×2 at 0.1624 0.8076 0.4414
O ×2 at 0.3579 0.9426 0.6570
O ×2 at 0.6412 0.7411 0.6996
O ×2 at 0.7401 0.1039 0.7754
O ×2 at 0.1310 0.7698 0.7264
O ×2 at 0.6186 0.3716 0.8247
O ×2 at 0.1411 0.1305 0.8047
O ×2 at 0.6076 0.8146 0.9676
O ×2 at 0.2093 0.4132 0.7822
O ×2 at 0.9939 0.9546 0.9500
O ×2 at 0.0357 0.6698 0.9643
Volume 281.3 Å³ per formula unit, formation energy −60.47 eV per formula unit

---

Li5Fe4P8O28
Space group P1 (No. 1), 90 atoms in the conventional cell
Cell: a = 9.573 Å, b = 9.650 Å, c = 10.824 Å, α = 90.10 °, β = 101.01 °, γ = 90.11 °
Li: neighbours 4 to 5 O at 1.79–2.40 Å
Fe: neighbours 5 to 6 O at 1.89–2.47 Å
P: neighbours 4 O at 1.47–1.60 Å
O: neighbours 1 to 2 P at 1.47–1.60 Å, 0 to 2 Li at 1.79–2.40 Å, 0 to 2 Fe at 1.89–2.47 Å
Volume 490.7 Å³ per formula unit, formation energy −107.44 eV per formula unit

---

Li2FeP4O12
Space group P2_1/c (No. 14), 76 atoms in the conventional cell
Cell: a = 7.379 Å, b = 12.342 Å, c = 12.063 Å, β = 114.10 °
Li ×4 at 0.7416 0.7477 0.7612
Li ×4 at 0.8871 0.4439 0.0553
Fe ×4 at 0.2555 0.3380 0.4896
P ×4 at 0.6273 0.1761 0.6874
P ×4 at 0.4365 0.5671 0.6205
P ×4 at 0.0727 0.6647 0.1750
P ×4 at 0.9350 0.0800 0.0968
O ×4 at 0.7410 0.2599 0.7969
O ×4 at 0.6092 0.6398 0.6417
O ×4 at 0.7485 0.1230 0.9838
O ×4 at 0.2516 0.8533 0.3797
O ×4 at 0.0588 0.5841 0.0802
O ×4 at 0.4512 0.4510 0.5961
O ×4 at 0.6158 0.0733 0.7641
O ×4 at 0.1041 0.1544 0.1132
O ×4 at 0.5790 0.7188 0.8774
O ×4 at 0.1345 0.6020 0.2974
O ×4 at 0.9566 0.9610 0.0944
O ×4 at 0.8901 0.7302 0.1510
Volume 250.7 Å³ per formula unit, formation energy −45.80 eV per formula unit

---

LiFeP2O7
Space group P2_1/c (No. 14), 44 atoms in the conventional cell
Cell: a = 7.079 Å, b = 9.796 Å, c = 7.975 Å, β = 112.33 °
Li ×4 at 0.9332 0.7811 0.4145
Fe ×4 at 0.7669 0.3941 0.2525
P ×4 at 0.8598 0.0806 0.1976
P ×4 at 0.5281 0.1442 0.2964
O ×4 at 0.0310 0.4495 0.2206
O ×4 at 0.9381 0.2068 0.3156
O ×4 at 0.8735 0.3902 0.5171
O ×4 at 0.6285 0.0628 0.1745
O ×4 at 0.6854 0.5861 0.2615
O ×4 at 0.6623 0.1163 0.4906
O ×4 at 0.5203 0.2933 0.2436
Volume 127.9 Å³ per formula unit, formation energy −26.07 eV per formula unit

* * *

# Crystal structure (±3 kJ/mol per atom)

### LiFePO4
Space group Cc (No. 9), 224 atoms in the conventional cell
Cell: a = 17.280 Å, b = 9.790 Å, c = 16.407 Å, β = 98.50 °
Li ×4 at 0.9262 0.8191 0.1272; neighbours 4 O at 1.90–1.98 Å
Li ×4 at 0.6459 0.4022 0.6276; neighbours 4 O at 1.91–1.98 Å
Li ×4 at 0.5821 0.5951 0.3793; neighbours 4 O at 1.92–1.97 Å
Li ×4 at 0.5528 0.0713 0.3777; neighbours 4 O at 1.95–2.00 Å
Li ×4 at 0.6758 0.9332 0.6267; neighbours 4 O at 1.90–1.98 Å
Li ×4 at 0.8327 0.8452 0.3770; neighbours 4 O at 1.93–1.99 Å
Li ×4 at 0.8957 0.3473 0.1262; neighbours 4 O at 1.91–1.98 Å
Li ×4 at 0.8026 0.6782 0.8785; neighbours 4 O at 1.94–1.97 Å
Fe ×4 at 0.5818 0.6524 0.7501; neighbours 4 O at 2.00–2.02 Å
Fe ×4 at 0.7407 0.5653 0.5030; neighbours 4 O at 1.97–2.02 Å
Fe ×4 at 0.7706 0.9051 0.0012; neighbours 4 O at 1.97–2.03 Å
Fe ×4 at 0.8341 0.9007 0.7498; neighbours 4 O at 1.99–2.03 Å
Fe ×4 at 0.9911 0.8163 0.5020; neighbours 4 O at 1.97–2.02 Å
Fe ×4 at 0.5196 0.1556 0.0017; neighbours 4 O at 1.97–2.03 Å
Fe ×4 at 0.6147 0.1770 0.7532; neighbours 4 O at 2.00 Å
Fe ×4 at 0.8614 0.5690 0.2506; neighbours 4 O at 2.01 Å
P ×4 at 0.5212 0.9224 0.6906; neighbours 4 O at 1.53 Å
P ×4 at 0.9230 0.9034 0.9388; neighbours 4 O at 1.53 Å
P ×4 at 0.6731 0.8483 0.4391; neighbours 4 O at 1.53 Å
P ×4 at 0.7724 0.8274 0.1901; neighbours 4 O at 1.53 Å
P ×4 at 0.7432 0.6447 0.6926; neighbours 4 O at 1.53 Å
P ×4 at 0.6454 0.3183 0.4407; neighbours 4 O at 1.53 Å
P ×4 at 0.9949 0.8931 0.6927; neighbours 4 O at 1.53 Å
P ×4 at 0.8946 0.5693 0.4400; neighbours 4 O at 1.53 Å
O ×4 at 0.5048 0.6600 0.4469; neighbours 1 P at 1.53 Å, 1 Li at 1.96 Å, 1 Fe at 2.02 Å
O ×4 at 0.5907 0.9861 0.1793; neighbours 1 P at 1.53 Å, 1 Li at 1.98 Å, 1 Fe at 2.01 Å
O ×4 at 0.6612 0.4188 0.1834; neighbours 1 P at 1.53 Å, 1 Li at 1.98 Å, 1 Fe at 2.00 Å
O ×4 at 0.5787 0.2221 0.4549; neighbours 1 P at 1.53 Å, 1 Li at 1.95 Å, 1 Fe at 2.02 Å
O ×4 at 0.7843 0.3997 0.1196; neighbours 1 P at 1.54 Å, 1 Fe at 1.98 Å, 1 Li at 1.98 Å
O ×4 at 0.6648 0.5876 0.0160; neighbours 1 P at 1.54 Å, 1 Li at 1.91 Å, 1 Fe at 2.02 Å
O ×4 at 0.6782 0.3075 0.9269; neighbours 1 P at 1.54 Å, 1 Fe at 1.97 Å, 1 Li at 1.97 Å
O ×4 at 0.9481 0.4909 0.1948; neighbours 1 P at 1.53 Å, 1 Li at 1.94 Å, 1 Fe at 2.02 Å
O ×4 at 0.7569 0.0706 0.6181; neighbours 1 P at 1.54 Å, 1 Li at 1.96 Å, 1 Fe at 1.98 Å
O ×4 at 0.7366 0.1997 0.1971; neighbours 1 P at 1.53 Å, 1 Li at 1.94 Å, 1 Fe at 2.03 Å
O ×4 at 0.6205 0.4099 0.3654; neighbours 1 P at 1.54 Å, 1 Li at 1.96 Å, 1 Fe at 2.01 Å
O ×4 at 0.7553 0.9095 0.4473; neighbours 1 P at 1.53 Å, 1 Li at 1.99 Å, 1 Fe at 2.02 Å
O ×4 at 0.5075 0.1814 0.1192; neighbours 1 P at 1.54 Å, 1 Li at 1.97 Å, 1 Fe at 1.99 Å
O ×4 at 0.6995 0.7413 0.1968; neighbours 1 P at 1.53 Å, 1 Li at 1.95 Å, 1 Fe at 2.01 Å
O ×4 at 0.9670 0.4851 0.4269; neighbours 1 P at 1.54 Å, 1 Fe at 1.97 Å, 1 Li at 1.98 Å
O ×4 at 0.7957 0.5934 0.7707; neighbours 1 P at 1.54 Å, 1 Li at 1.94 Å, 1 Fe at 2.01 Å
O ×4 at 0.7923 0.0860 0.7689; neighbours 1 P at 1.54 Å, 1 Li at 1.93 Å, 1 Fe at 1.99 Å
O ×4 at 0.9126 0.6667 0.5138; neighbours 1 P at 1.54 Å, 1 Li at 1.91 Å, 1 Fe at 2.02 Å
O ×4 at 0.5501 0.3421 0.7688; neighbours 1 P at 1.54 Å, 1 Li at 1.92 Å, 1 Fe at 2.00 Å
O ×4 at 0.5387 0.8377 0.7705; neighbours 1 P at 1.54 Å, 1 Li at 1.95 Å, 1 Fe at 2.01 Å
O ×4 at 0.6185 0.0929 0.8645; neighbours 1 P at 1.54 Å, 1 Fe at 2.00 Å, 1 Li at 2.00 Å
O ×4 at 0.9858 0.9518 0.1988; neighbours 1 P at 1.53 Å, 1 Li at 1.94 Å, 1 Fe at 2.02 Å
O ×4 at 0.5342 0.3532 0.6178; neighbours 1 P at 1.54 Å, 1 Fe at 1.97 Å, 1 Li at 1.97 Å
O ×4 at 0.9291 0.9417 0.4244; neighbours 1 P at 1.54 Å, 1 Fe at 1.97 Å, 1 Li at 1.97 Å
O ×4 at 0.7172 0.2339 0.4261; neighbours 1 P at 1.54 Å, 1 Li at 1.97 Å, 1 Fe at 1.97 Å
O ×4 at 0.8670 0.1584 0.3669; neighbours 1 P at 1.53 Å, 1 Li at 1.97 Å, 1 Fe at 2.01 Å
O ×4 at 0.9137 0.1736 0.1854; neighbours 1 P at 1.54 Å, 1 Li at 1.96 Å, 1 Fe at 1.99 Å
O ×4 at 0.8878 0.1261 0.5179; neighbours 1 P at 1.54 Å, 1 Li at 1.90 Å, 1 Fe at 2.03 Å
O ×4 at 0.8697 0.6562 0.3623; neighbours 1 P at 1.54 Å, 1 Li at 1.98 Å, 1 Fe at 2.01 Å
O ×4 at 0.8285 0.5273 0.9555; neighbours 1 P at 1.53 Å, 1 Li at 1.95 Å, 1 Fe at 2.02 Å
O ×4 at 0.6362 0.8824 0.5163; neighbours 1 P at 1.54 Å, 1 Li at 1.90 Å, 1 Fe at 2.03 Å
O ×4 at 0.8411 0.2655 0.6779; neighbours 1 P at 1.53 Å, 1 Li at 1.98 Å, 1 Fe at 2.01 Å
Volume 85.8 Å³ per formula unit, formation energy -1586 kJ/mol